## Relaxed crystal structures (computed, from a machine-learned potential, ±0.05 eV per atom)

### TlF
Space group Pbcm (No. 57), 8 atoms in the conventional cell
Cell: a = 6.066 Å, b = 5.515 Å, c = 5.005 Å
Tl ×4 at 0.2564 0.5105 0.7500; neighbours 4 F at 2.41–2.65 Å
F ×4 at 0.8641 0.5800 0.7500; neighbours 4 Tl at 2.41–2.65 Å
Volume 41.9 Å³ per formula unit, formation energy -3.38 eV per formula unit

---

### RbInP2O7
Space group P2_1/c (No. 14), 44 atoms in the conventional cell
Cell: a = 7.494 Å, b = 10.401 Å, c = 8.471 Å, β = 105.60 °
Rb ×4 at 0.1841 0.3178 0.5537; neighbours 10 O at 2.84–3.40 Å
In ×4 at 0.7644 0.4012 0.7426; neighbours 6 O at 2.09–2.14 Å
P ×4 at 0.5609 0.1372 0.8107; neighbours 4 O at 1.51–1.61 Å
P ×4 at 0.1313 0.9018 0.3255; neighbours 4 O at 1.49–1.61 Å
O ×4 at 0.1370 0.5907 0.0023; neighbours 1 P at 1.49 Å, 1 In at 2.09 Å, 1 Rb at 3.31 Å
O ×4 at 0.0082 0.4971 0.7204; neighbours 1 P at 1.52 Å, 1 In at 2.13 Å, 2 Rb at 2.87–3.06 Å
O ×4 at 0.4534 0.7796 0.7308; neighbours 1 P at 1.52 Å, 1 In at 2.12 Å, 1 Rb at 2.86 Å
O ×4 at 0.6332 0.5818 0.7326; neighbours 1 P at 1.51 Å, 1 In at 2.11 Å, 2 Rb at 3.14–3.26 Å
O ×4 at 0.6760 0.3955 0.4807; neighbours 1 P at 1.51 Å, 1 In at 2.14 Å, 1 Rb at 3.20 Å
O ×4 at 0.0761 0.7308 0.7530; neighbours 1 P at 1.52 Å, 1 In at 2.13 Å, 2 Rb at 2.84–3.00 Å
O ×4 at 0.6627 0.0688 0.6881; neighbours 2 P at 1.61 Å, 1 Rb at 3.40 Å
Volume 159.0 Å³ per formula unit, formation energy -27.56 eV per formula unit

---

### TlAsF6
Space group R-3 (No. 148), 24 atoms in the conventional cell
Cell: a = 7.433 Å, c = 7.511 Å
Tl ×3 at 0.0000 0.0000 0.0000; neighbours 6 F at 2.96 Å
As ×3 at 0.0000 0.0000 0.5000; neighbours 6 F at 1.72 Å
F ×18 at 0.2113 0.0600 0.3662; neighbours 1 As at 1.72 Å, 1 Tl at 2.96 Å
Volume 119.8 Å³ per formula unit, formation energy -18.28 eV per formula unit

---

### H8N2SO4
Space group Pna2_1 (No. 33), 60 atoms in the conventional cell
Cell: a = 7.908 Å, b = 10.426 Å, c = 5.929 Å
H ×4 at 0.4573 0.8358 0.4208; neighbours 1 N at 1.03 Å
H ×4 at 0.3947 0.8351 0.1492; neighbours 1 N at 1.03 Å
H ×4 at 0.4820 0.7037 0.2628; neighbours 1 N at 1.02 Å
H ×4 at 0.6013 0.8351 0.2193; neighbours 1 N at 1.03 Å
H ×4 at 0.2667 0.1750 0.1952; neighbours 1 N at 1.03 Å
H ×4 at 0.1858 0.0922 0.4135; neighbours 1 N at 1.03 Å
H ×4 at 0.2001 0.0236 0.1560; neighbours 1 N at 1.03 Å
H ×4 at 0.0597 0.1398 0.1994; neighbours 1 N at 1.03 Å
S ×4 at 0.7419 0.0741 0.2474; neighbours 4 O at 1.47–1.49 Å
N ×4 at 0.4837 0.8014 0.2616; neighbours 4 H at 1.02 Å
N ×4 at 0.1787 0.1080 0.2424; neighbours 4 H at 1.03 Å
O ×4 at 0.7808 0.1139 0.4817; neighbours 1 S at 1.48 Å
O ×4 at 0.8410 0.1546 0.0904; neighbours 1 S at 1.48 Å
O ×4 at 0.7926 0.9379 0.2180; neighbours 1 S at 1.49 Å
O ×4 at 0.5608 0.0897 0.2015; neighbours 1 S at 1.47 Å
Volume 122.2 Å³ per formula unit, formation energy -13.75 eV per formula unit